Crystal structures (calculated, machine-learned potential, ±0.7 kcal/mol per atom)

### V3P2O8
Space group P-1 (No. 2), 52 atoms in the conventional cell
Cell: a = 8.850 Å, b = 9.097 Å, c = 9.548 Å, α = 84.25 °, β = 64.14 °, γ = 64.59 °
V ×2; neighbours 7 O at 1.97–2.26 Å
V ×2; neighbours 5 O at 2.00–2.63 Å, 1 V at 2.79 Å
V ×2; neighbours 6 O at 1.93–2.18 Å, 1 V at 2.79 Å
V ×2; neighbours 4 O at 1.63–2.07 Å
V ×2; neighbours 5 O at 1.88–2.20 Å, 1 V at 2.85 Å
V ×2; neighbours 6 O at 1.86–2.16 Å, 1 V at 2.85 Å
P ×2; neighbours 3 O at 1.53–1.76 Å
P ×2; neighbours 3 O at 1.57–1.70 Å
P ×2; neighbours 3 O at 1.53–1.71 Å
P ×2; neighbours 3 O at 1.56–1.66 Å
O ×2; neighbours 1 P at 1.54 Å, 1 V at 1.97 Å
O ×2; neighbours 1 P at 1.53 Å, 1 V at 1.95 Å
O ×2; neighbours 1 P at 1.70 Å, 2 V at 1.92–2.07 Å
O ×2; neighbours 4 V at 1.93–2.06 Å
O ×2; neighbours 1 P at 1.56 Å, 2 V at 2.12–2.16 Å
O ×2; neighbours 1 O at 1.47 Å, 1 P at 1.76 Å, 1 V at 2.05 Å
O ×2; neighbours 1 P at 1.69 Å, 3 V at 2.12–2.21 Å
O ×2; neighbours 1 P at 1.60 Å, 3 V at 2.16–2.63 Å
O ×2; neighbours 1 P at 1.53 Å, 1 V at 1.95 Å
O ×2; neighbours 1 P at 1.71 Å, 3 V at 2.00–2.26 Å
O ×2; neighbours 3 V at 1.86–2.05 Å
O ×2; neighbours 1 P at 1.66 Å, 3 V at 2.07–2.20 Å
O ×2; neighbours 2 V at 1.63–1.97 Å
O ×2; neighbours 1 P at 1.56 Å, 2 V at 2.07 Å
O ×2; neighbours 1 P at 1.57 Å, 1 V at 1.88 Å
O ×2; neighbours 1 O at 1.47 Å, 1 V at 1.91 Å
Volume 155.3 Å³ per formula unit, formation energy -581 kcal/mol

### V4P6O21
Space group P2_1/c (No. 14), 124 atoms in the conventional cell
Cell: a = 7.421 Å, b = 9.565 Å, c = 21.168 Å, β = 90.09 °
V ×4; neighbours 6 O at 1.91–2.16 Å
V ×4; neighbours 6 O at 1.89–2.13 Å
V ×4; neighbours 6 O at 1.91–2.11 Å
V ×4; neighbours 6 O at 1.89–2.12 Å
P ×4; neighbours 4 O at 1.49–1.57 Å
P ×4; neighbours 4 O at 1.48–1.54 Å
P ×4; neighbours 4 O at 1.48–1.56 Å
P ×4; neighbours 4 O at 1.48–1.57 Å
P ×4; neighbours 4 O at 1.50–1.61 Å
P ×4; neighbours 4 O at 1.50–1.58 Å
O ×4; neighbours 1 P at 1.48 Å, 1 V at 1.92 Å
O ×4; neighbours 1 P at 1.50 Å, 1 V at 2.05 Å
O ×4; neighbours 1 P at 1.48 Å, 1 V at 1.95 Å
O ×4; neighbours 1 P at 1.52 Å, 1 V at 1.91 Å
O ×4; neighbours 2 P at 1.57 Å
O ×4; neighbours 1 P at 1.55 Å, 2 V at 2.11–2.16 Å
O ×4; neighbours 1 P at 1.51 Å, 1 V at 1.91 Å
O ×4; neighbours 1 P at 1.53 Å, 2 V at 1.99–2.07 Å
O ×4; neighbours 1 P at 1.53 Å, 2 V at 1.99–2.01 Å
O ×4; neighbours 1 P at 1.54 Å, 2 V at 2.09 Å
O ×4; neighbours 1 P at 1.49 Å, 1 V at 1.93 Å
O ×4; neighbours 1 P at 1.50 Å, 1 V at 2.04 Å
O ×4; neighbours 1 P at 1.51 Å, 1 V at 1.95 Å
O ×4; neighbours 1 P at 1.48 Å, 1 V at 1.89 Å
O ×4; neighbours 1 P at 1.52 Å, 1 V at 1.92 Å
O ×4; neighbours 1 P at 1.50 Å, 1 V at 1.89 Å
O ×4; neighbours 1 P at 1.54 Å, 2 V at 2.12 Å
O ×4; neighbours 2 P at 1.54–1.56 Å
O ×4; neighbours 2 P at 1.58–1.61 Å
O ×4; neighbours 1 P at 1.54 Å, 2 V at 2.05–2.09 Å
O ×4; neighbours 1 P at 1.50 Å, 1 V at 1.91 Å
Volume 375.7 Å³ per formula unit, formation energy -1818 kcal/mol

### V2P2O9
Space group Pca2_1 (No. 29), 104 atoms in the conventional cell
Cell: a = 7.674 Å, b = 9.553 Å, c = 16.530 Å
V ×4; neighbours 6 O at 1.60–2.24 Å
V ×4; neighbours 6 O at 1.60–2.33 Å
V ×4; neighbours 6 O at 1.60–2.25 Å
V ×4; neighbours 6 O at 1.60–2.29 Å
P ×4; neighbours 4 O at 1.49–1.58 Å
P ×4; neighbours 4 O at 1.49–1.58 Å
P ×4; neighbours 4 O at 1.50–1.57 Å
P ×4; neighbours 4 O at 1.49–1.58 Å
O ×4; neighbours 2 V at 1.60–2.25 Å
O ×4; neighbours 2 P at 1.58 Å
O ×4; neighbours 1 P at 1.49 Å, 1 V at 1.94 Å
O ×4; neighbours 2 V at 1.60–2.24 Å
O ×4; neighbours 1 P at 1.50 Å, 1 V at 1.96 Å
O ×4; neighbours 1 P at 1.55 Å, 2 V at 2.07 Å
O ×4; neighbours 1 P at 1.50 Å, 1 V at 1.94 Å
O ×4; neighbours 1 P at 1.55 Å, 2 V at 2.07 Å
O ×4; neighbours 1 P at 1.55 Å, 2 V at 2.06 Å
O ×4; neighbours 2 V at 1.60–2.33 Å
O ×4; neighbours 1 P at 1.49 Å, 1 V at 1.94 Å
O ×4; neighbours 1 P at 1.49 Å, 1 V at 1.95 Å
O ×4; neighbours 1 P at 1.50 Å, 1 V at 1.94 Å
O ×4; neighbours 2 P at 1.57 Å
O ×4; neighbours 1 P at 1.49 Å, 1 V at 1.94 Å
O ×4; neighbours 1 P at 1.49 Å, 1 V at 1.95 Å
O ×4; neighbours 2 V at 1.60–2.29 Å
O ×4; neighbours 1 P at 1.55 Å, 2 V at 2.05 Å
Volume 151.5 Å³ per formula unit, formation energy -755 kcal/mol

### VP4O12
Space group C2/c (No. 15), 68 atoms in the conventional cell
Cell: a = 11.453 Å, b = 8.097 Å, c = 9.744 Å, β = 116.75 °
V ×4; neighbours 6 O at 1.83–1.97 Å
P ×8; neighbours 4 O at 1.44–1.62 Å
P ×8; neighbours 4 O at 1.49–1.58 Å
O ×8; neighbours 2 P at 1.58–1.62 Å
O ×8; neighbours 1 P at 1.49 Å, 1 V at 1.97 Å
O ×8; neighbours 1 P at 1.55 Å, 1 V at 1.83 Å
O ×8; neighbours 1 P at 1.50 Å, 1 V at 1.95 Å
O ×8; neighbours 2 P at 1.58 Å
O ×8; neighbours 1 P at 1.44 Å
Volume 201.7 Å³ per formula unit, formation energy -915 kcal/mol

### VPO5
Space group P4/nmm (No. 129), 14 atoms in the conventional cell
Cell: a = 6.161 Å, c = 4.266 Å
V ×2; neighbours 6 O at 1.57–2.69 Å
P ×2; neighbours 4 O at 1.53 Å
O ×8; neighbours 1 P at 1.53 Å, 1 V at 1.88 Å
O ×2; neighbours 2 V at 1.57–2.69 Å
Volume 81.0 Å³ per formula unit, formation energy -388 kcal/mol

### VP4O12
Space group Cc (No. 9), 68 atoms in the conventional cell
Cell: a = 7.974 Å, b = 11.132 Å, c = 9.195 Å, β = 92.24 °
V ×4; neighbours 6 O at 1.82–1.97 Å
P ×4; neighbours 4 O at 1.49–1.57 Å
P ×4; neighbours 4 O at 1.44–1.61 Å
P ×4; neighbours 4 O at 1.44–1.63 Å
P ×4; neighbours 4 O at 1.49–1.57 Å
O ×4; neighbours 1 P at 1.49 Å, 1 V at 1.97 Å
O ×4; neighbours 1 P at 1.51 Å, 1 V at 1.91 Å
O ×4; neighbours 2 P at 1.57–1.59 Å
O ×4; neighbours 1 P at 1.54 Å, 1 V at 1.82 Å
O ×4; neighbours 1 P at 1.44 Å
O ×4; neighbours 1 P at 1.44 Å
O ×4; neighbours 1 P at 1.52 Å, 1 V at 1.89 Å
O ×4; neighbours 2 P at 1.57–1.63 Å
O ×4; neighbours 2 P at 1.57–1.61 Å
O ×4; neighbours 2 P at 1.56–1.60 Å
O ×4; neighbours 1 P at 1.50 Å, 1 V at 1.92 Å
O ×4; neighbours 1 P at 1.49 Å, 1 V at 1.96 Å
Volume 203.9 Å³ per formula unit, formation energy -915 kcal/mol


### VP2O7
Space group P-1 (No. 2), 20 atoms in the conventional cell
Cell: a = 5.084 Å, b = 6.568 Å, c = 7.811 Å, α = 69.64 °, β = 87.40 °, γ = 87.95 °
V ×2 at 0.2365 0.1983 0.7287; neighbours 6 O at 1.83–1.96 Å
P ×2 at 0.2408 0.1078 0.1724; neighbours 4 O at 1.50–1.58 Å
P ×2 at 0.2871 0.4721 0.2986; neighbours 4 O at 1.49–1.59 Å
O ×2 at 0.0385 0.9446 0.7544; neighbours 1 P at 1.51 Å, 1 V at 1.92 Å
O ×2 at 0.0914 0.6560 0.2363; neighbours 1 P at 1.49 Å, 1 V at 1.95 Å
O ×2 at 0.2009 0.2991 0.4809; neighbours 1 P at 1.54 Å, 1 V at 1.83 Å
O ×2 at 0.2862 0.3518 0.1539; neighbours 2 P at 1.58 Å
O ×2 at 0.2733 0.1134 0.9757; neighbours 1 P at 1.53 Å, 1 V at 1.83 Å
O ×2 at 0.4467 0.9648 0.2914; neighbours 1 P at 1.50 Å, 1 V at 1.93 Å
O ×2 at 0.4348 0.4600 0.6989; neighbours 1 P at 1.50 Å, 1 V at 1.96 Å
Volume 122.1 Å³ per formula unit, formation energy -568 kcal/mol

### VP4O12
Space group P2_1/c (No. 14), 68 atoms in the conventional cell
Cell: a = 8.948 Å, b = 10.000 Å, c = 9.076 Å, β = 90.58 °
V ×4 at 0.7509 0.2045 0.4849; neighbours 6 O at 1.82–2.01 Å
P ×4 at 0.2538 0.3782 0.3028; neighbours 4 O at 1.45–1.68 Å
P ×4 at 0.4462 0.6144 0.2988; neighbours 4 O at 1.49–1.55 Å
P ×4 at 0.0496 0.6039 0.2933; neighbours 4 O at 1.49–1.56 Å
P ×4 at 0.7499 0.4903 0.2669; neighbours 4 O at 1.49–1.58 Å
O ×4 at 0.1035 0.7130 0.3980; neighbours 1 P at 1.52 Å, 1 V at 1.86 Å
O ×4 at 0.4134 0.7342 0.3912; neighbours 1 P at 1.49 Å, 1 V at 1.96 Å
O ×4 at 0.2594 0.2663 0.4040; neighbours 1 P at 1.45 Å
O ×4 at 0.2368 0.9513 0.3917; neighbours 1 P at 1.50 Å, 1 V at 1.92 Å
O ×4 at 0.3809 0.4879 0.3680; neighbours 2 P at 1.53–1.68 Å
O ×4 at 0.7447 0.3773 0.3730; neighbours 1 P at 1.49 Å, 1 V at 2.01 Å
O ×4 at 0.9099 0.1344 0.3623; neighbours 1 P at 1.49 Å, 1 V at 1.95 Å
O ×4 at 0.6100 0.1367 0.3595; neighbours 1 P at 1.53 Å, 1 V at 1.82 Å
O ×4 at 0.7363 0.8812 0.3565; neighbours 1 P at 1.45 Å
O ×4 at 0.1035 0.4672 0.3510; neighbours 2 P at 1.54–1.67 Å
O ×4 at 0.8769 0.5926 0.3103; neighbours 2 P at 1.56–1.58 Å
O ×4 at 0.6162 0.5886 0.2920; neighbours 2 P at 1.55–1.57 Å
Volume 203.0 Å³ per formula unit, formation energy -898 kcal/mol

### V2P3O12
Space group P-1 (No. 2), 34 atoms in the conventional cell
Cell: a = 7.468 Å, b = 8.367 Å, c = 8.830 Å, α = 106.12 °, β = 106.00 °, γ = 106.11 °
V ×2 at 0.9671 0.0058 0.6721; neighbours 4 O at 1.56–2.14 Å
V ×2 at 0.7688 0.4917 0.7096; neighbours 6 O at 1.83–2.38 Å
P ×2 at 0.9437 0.2779 0.4587; neighbours 4 O at 1.48–1.60 Å
P ×2 at 0.2204 0.8566 0.1737; neighbours 3 O at 1.49–1.65 Å
P ×2 at 0.4664 0.7926 0.6994; neighbours 4 O at 1.47–1.57 Å
O ×2 at 0.2791 0.7113 0.2110; neighbours 1 P at 1.49 Å, 1 V at 1.99 Å
O ×2 at 0.4717 0.4752 0.2857; neighbours 1 O at 1.48 Å, 1 V at 1.90 Å
O ×2 at 0.7521 0.2477 0.3013; neighbours 2 P at 1.57–1.60 Å
O ×2 at 0.8979 0.0980 0.4876; neighbours 1 P at 1.56 Å, 2 V at 1.99–2.09 Å
O ×2 at 0.5830 0.7163 0.8174; neighbours 1 O at 1.48 Å, 1 P at 1.56 Å
O ×2 at 0.5688 0.9973 0.8104; neighbours 2 P at 1.55–1.65 Å
O ×2 at 0.1059 0.2751 0.3830; neighbours 1 P at 1.54 Å, 2 V at 2.14–2.38 Å
O ×2 at 0.0564 0.3677 0.0698; neighbours 1 O at 1.47 Å, 1 V at 1.83 Å
O ×2 at 0.1110 0.8006 0.9703; neighbours 1 O at 1.47 Å, 1 P at 1.62 Å
O ×2 at 0.0255 0.5736 0.3864; neighbours 1 P at 1.48 Å, 1 V at 2.07 Å
O ×2 at 0.8370 0.8653 0.1679; neighbours 1 V at 1.56 Å
O ×2 at 0.4576 0.7343 0.5231; neighbours 1 P at 1.47 Å, 1 V at 2.19 Å
Volume 235.3 Å³ per formula unit, formation energy -723 kcal/mol

### VPO5
Space group P4_2/mbc (No. 135), 56 atoms in the conventional cell
Cell: a = 8.985 Å, c = 8.630 Å
V ×8 at 0.0938 0.7523 0.0000; neighbours 5 O at 1.57–1.88 Å
P ×4 at 0.5000 0.5000 0.7500; neighbours 4 O at 1.53 Å
P ×4 at 0.0000 0.5000 0.2500; neighbours 4 O at 1.52 Å
O ×8 at 0.7432 0.3096 0.0000; neighbours 1 V at 1.57 Å
O ×16 at 0.6020 0.5960 0.1497; neighbours 1 P at 1.53 Å, 1 V at 1.88 Å
O ×16 at 0.8608 0.5044 0.3508; neighbours 1 P at 1.52 Å, 1 V at 1.86 Å
Volume 87.1 Å³ per formula unit, formation energy -388 kcal/mol